Relaxed crystal structures (calculated, machine-learned potential, ±3 kJ/mol per atom)

### LiNbO3
Space group R-3 (No. 148), 30 atoms in the conventional cell
Cell: a = 5.182 Å, c = 14.134 Å
Li ×6 at 0.6667 0.3333 0.6912; neighbours 6 O at 2.12–2.25 Å
Nb ×6 at 0.3333 0.6667 0.8106; neighbours 6 O at 1.88–2.12 Å
O ×18 at 0.0438 0.3492 0.9113; neighbours 2 Nb at 1.88–2.12 Å, 2 Li at 2.12–2.25 Å
Volume 54.8 Å³ per formula unit, formation energy -1329 kJ/mol
Same arrangement of atoms: MnZrO3, CaZrO3, MnTiO3, CoSnO3

### Li3Nb4O12
Space group P1 (No. 1), 19 atoms in the conventional cell
Cell: a = 5.114 Å, b = 5.145 Å, c = 9.674 Å, α = 75.29 °, β = 75.82 °, γ = 60.80 °
Li ×1 at 0.1460 0.1368 0.5741; neighbours 6 O at 2.01–2.35 Å
Li ×1 at 0.8743 0.9052 0.3177; neighbours 6 O at 2.02–2.38 Å
Li ×1 at 0.4018 0.3971 0.8158; neighbours 6 O at 1.98–2.35 Å
Nb ×1 at 0.0248 0.0084 0.9754; neighbours 6 O at 1.85–2.24 Å
Nb ×1 at 0.4839 0.5107 0.4904; neighbours 6 O at 1.84–2.17 Å
Nb ×1 at 0.7614 0.7552 0.7390; neighbours 6 O at 1.86–2.13 Å
Nb ×1 at 0.2071 0.2898 0.2462; neighbours 6 O at 1.79–2.20 Å
O ×1 at 0.4799 0.2408 0.3922; neighbours 2 Nb at 1.88–2.11 Å, 2 Li at 2.02–2.29 Å
O ×1 at 0.7546 0.3657 0.8811; neighbours 2 Nb at 1.85–2.13 Å, 1 Li at 1.98 Å
O ×1 at 0.3888 0.0003 0.8814; neighbours 2 Nb at 1.85–2.09 Å, 1 Li at 2.01 Å
O ×1 at 0.0074 0.7366 0.8848; neighbours 2 Nb at 1.88–2.06 Å, 1 Li at 2.01 Å
O ×1 at 0.1350 0.4862 0.6401; neighbours 2 Nb at 1.92–2.04 Å, 2 Li at 2.03–2.26 Å
O ×1 at 0.7496 0.1186 0.6362; neighbours 2 Nb at 1.86–2.17 Å, 2 Li at 2.01–2.35 Å
O ×1 at 0.2366 0.8738 0.3923; neighbours 2 Nb at 1.84–2.20 Å, 2 Li at 2.07–2.31 Å
O ×1 at 0.8708 0.4954 0.3913; neighbours 2 Nb at 1.95 Å, 2 Li at 2.05–2.35 Å
O ×1 at 0.0071 0.1995 0.1439; neighbours 2 Nb at 1.85–2.07 Å, 1 Li at 2.18 Å
O ×1 at 0.6401 0.0185 0.1485; neighbours 1 Li at 2.06 Å, 2 Nb at 2.09–2.24 Å
O ×1 at 0.2247 0.6200 0.1365; neighbours 2 Nb at 1.79–2.16 Å, 1 Li at 2.38 Å
O ×1 at 0.4967 0.7321 0.6411; neighbours 2 Nb at 1.89–2.09 Å, 2 Li at 2.05–2.24 Å
Volume 212.7 Å³ per formula unit, formation energy -4812 kJ/mol

### LiNbPO5
Space group C2/c (No. 15), 64 atoms in the conventional cell
Cell: a = 14.098 Å, b = 5.336 Å, c = 10.710 Å, β = 114.37 °
Li ×4 at 0.2500 0.7500 0.0000; neighbours 6 O at 2.06–2.20 Å
Li ×4 at 0.0000 0.5000 0.0000; neighbours 6 O at 2.04–2.30 Å
Nb ×4 at 0.0000 0.5054 0.2500; neighbours 6 O at 1.95–2.10 Å
Nb ×4 at 0.7500 0.7500 0.0000; neighbours 6 O at 1.96–2.08 Å
P ×8 at 0.1238 0.0048 0.1844; neighbours 4 O at 1.53 Å
O ×8 at 0.3030 0.5042 0.1623; neighbours 1 P at 1.54 Å, 1 Li at 2.06 Å, 1 Nb at 2.08 Å
O ×8 at 0.1828 0.0069 0.0924; neighbours 1 P at 1.53 Å, 1 Nb at 2.08 Å, 1 Li at 2.13 Å
O ×8 at 0.0573 0.2439 0.1551; neighbours 1 P at 1.54 Å, 1 Li at 2.04 Å, 1 Nb at 2.08 Å
O ×8 at 0.1269 0.4641 0.9178; neighbours 2 Nb at 1.95 Å, 2 Li at 2.20–2.30 Å
O ×8 at 0.0581 0.7663 0.1519; neighbours 1 P at 1.53 Å, 1 Li at 2.06 Å, 1 Nb at 2.10 Å
Volume 91.7 Å³ per formula unit, formation energy -2014 kJ/mol

### Li2NbP4O13
Space group P-1 (No. 2), 40 atoms in the conventional cell
Cell: a = 5.206 Å, b = 7.909 Å, c = 13.158 Å, α = 73.78 °, β = 87.75 °, γ = 79.93 °
Li ×2 at 0.9393 0.6815 0.4824; neighbours 4 O at 1.84–2.49 Å
Li ×2 at 0.4970 0.7152 0.9965; neighbours 3 O at 1.87–2.00 Å
Nb ×2 at 0.4677 0.0321 0.7547; neighbours 6 O at 1.96–2.11 Å
P ×2 at 0.9843 0.1152 0.3546; neighbours 4 O at 1.47–1.63 Å
P ×2 at 0.3509 0.6252 0.8048; neighbours 4 O at 1.46–1.60 Å
P ×2 at 0.6642 0.4231 0.6749; neighbours 4 O at 1.47–1.58 Å
P ×2 at 0.9214 0.1668 0.8690; neighbours 4 O at 1.47–1.62 Å
O ×2 at 0.8324 0.9710 0.3438; neighbours 1 P at 1.54 Å, 1 Nb at 2.08 Å, 1 Li at 2.49 Å
O ×2 at 0.8706 0.3393 0.7669; neighbours 2 P at 1.57–1.62 Å
O ×2 at 0.4743 0.2977 0.6772; neighbours 1 P at 1.51 Å, 1 Nb at 2.07 Å
O ×2 at 0.8507 0.2215 0.9658; neighbours 1 P at 1.47 Å, 1 Li at 1.88 Å
O ×2 at 0.9223 0.2781 0.2460; neighbours 2 P at 1.57–1.63 Å
O ×2 at 0.2758 0.0492 0.3424; neighbours 1 P at 1.53 Å, 1 Nb at 1.96 Å
O ×2 at 0.7864 0.8998 0.1424; neighbours 1 P at 1.54 Å, 1 Nb at 1.97 Å
O ×2 at 0.5137 0.5945 0.7042; neighbours 2 P at 1.58–1.60 Å
O ×2 at 0.5254 0.2381 0.1609; neighbours 1 P at 1.53 Å, 1 Li at 2.00 Å, 1 Nb at 2.11 Å
O ×2 at 0.6641 0.5408 0.1127; neighbours 1 P at 1.46 Å, 1 Li at 1.87 Å
O ×2 at 0.7649 0.0327 0.8492; neighbours 1 P at 1.53 Å, 1 Nb at 2.02 Å
O ×2 at 0.9192 0.1887 0.4449; neighbours 1 P at 1.47 Å, 1 Li at 1.84 Å
O ×2 at 0.8017 0.4812 0.5744; neighbours 1 P at 1.47 Å, 2 Li at 1.93–1.97 Å
Volume 256.1 Å³ per formula unit, formation energy -4878 kJ/mol